Crystal structures (calculated, from a machine-learned potential, ±1.5 kcal/mol per atom)

### MgScMnS4
Space group C2/c (No. 15), 28 atoms in the conventional cell
Cell: a = 10.180 Å, b = 10.149 Å, c = 7.477 Å, β = 132.44 °
Mg ×4 at 0.0000 0.1181 0.7500; neighbours 4 S at 2.43 Å
Sc ×4 at 0.0000 0.5000 0.0000; neighbours 6 S at 2.54–2.59 Å
Mn ×4 at 0.7500 0.7500 0.5000; neighbours 6 S at 2.38–2.71 Å
S ×8 at 0.0107 0.2506 0.4894; neighbours 2 Mn at 2.38–2.71 Å, 1 Mg at 2.43 Å, 1 Sc at 2.54 Å
S ×8 at 0.2338 0.5151 0.9684; neighbours 1 Mn at 2.39 Å, 1 Mg at 2.43 Å, 2 Sc at 2.55–2.59 Å
Volume 142.5 Å³ per formula unit, formation energy -250 kcal/mol

---

### LiLu2Ga
Space group Fm-3m (No. 225), 16 atoms in the conventional cell
Cell: a = 6.997 Å
Li ×4 at 0.5000 0.0000 0.5000; neighbours 8 Lu at 3.03 Å
Lu ×8 at 0.7500 0.7500 0.2500; neighbours 4 Ga at 3.03 Å, 4 Li at 3.03 Å, 6 Lu at 3.50 Å
Ga ×4 at 0.5000 0.0000 0.0000; neighbours 8 Lu at 3.03 Å
Volume 85.6 Å³ per formula unit, formation energy -31 kcal/mol
Same arrangement of atoms: Sr2AuBi, LiEr2Tl, Sr2AuSb, Er2CdAl

---

### Al3H8C2P3NO13
Space group Pbca (No. 61), 240 atoms in the conventional cell
Cell: a = 10.347 Å, b = 17.548 Å, c = 13.427 Å
Al ×8 at 0.6242 0.6072 0.9417; neighbours 5 O at 1.76–1.89 Å
Al ×8 at 0.6742 0.8040 0.0192; neighbours 5 O at 1.79–1.86 Å
Al ×8 at 0.8604 0.6944 0.2618; neighbours 4 O at 1.72–1.77 Å
P ×8 at 0.8629 0.5750 0.4331; neighbours 4 O at 1.51–1.54 Å
P ×8 at 0.8726 0.6757 0.0304; neighbours 4 O at 1.51–1.54 Å
P ×8 at 0.6206 0.7922 0.2482; neighbours 4 O at 1.51–1.54 Å
H ×8 at 0.4737 0.5873 0.7431; neighbours 1 N at 1.03 Å
H ×8 at 0.3546 0.5801 0.6600; neighbours 1 N at 1.03 Å
H ×8 at 0.0571 0.4668 0.8066; neighbours 1 C at 1.08 Å
H ×8 at 0.0479 0.5330 0.9077; neighbours 1 C at 1.09 Å
H ×8 at 0.9293 0.4599 0.8950; neighbours 1 C at 1.09 Å
H ×8 at 0.9036 0.4783 0.6687; neighbours 1 C at 1.09 Å
H ×8 at 0.7711 0.4706 0.7530; neighbours 1 C at 1.08 Å
H ×8 at 0.7836 0.5512 0.6726; neighbours 1 C at 1.09 Å
C ×8 at 0.9932 0.4984 0.8553; neighbours 3 H at 1.08 Å, 1 N at 1.48 Å
C ×8 at 0.8368 0.5094 0.7159; neighbours 3 H at 1.08 Å, 1 N at 1.48 Å
N ×8 at 0.4134 0.5499 0.7072; neighbours 2 H at 1.03 Å, 2 C at 1.48 Å
O ×8 at 0.6159 0.7047 0.0015; neighbours 2 Al at 1.86–1.89 Å
O ×8 at 0.8463 0.6603 0.1412; neighbours 1 P at 1.54 Å, 1 Al at 1.73 Å
O ×8 at 0.7946 0.6165 0.9706; neighbours 1 P at 1.54 Å, 1 Al at 1.81 Å
O ×8 at 0.6791 0.8185 0.1510; neighbours 1 P at 1.51 Å, 1 Al at 1.79 Å
O ×8 at 0.6062 0.6377 0.8149; neighbours 1 P at 1.53 Å, 1 Al at 1.79 Å
O ×8 at 0.8960 0.6166 0.3352; neighbours 1 P at 1.54 Å, 1 Al at 1.72 Å
O ×8 at 0.9723 0.5849 0.5069; neighbours 1 P at 1.51 Å, 1 Al at 1.76 Å
O ×8 at 0.8448 0.4917 0.4067; neighbours 1 P at 1.52 Å, 1 Al at 1.83 Å
O ×8 at 0.7374 0.6069 0.4747; neighbours 1 P at 1.52 Å, 1 Al at 1.80 Å
O ×8 at 0.0133 0.6626 0.0075; neighbours 1 P at 1.51 Å, 1 Al at 1.80 Å
O ×8 at 0.7099 0.7332 0.2973; neighbours 1 P at 1.54 Å, 1 Al at 1.77 Å
O ×8 at 0.4855 0.7601 0.2315; neighbours 1 P at 1.52 Å, 1 Al at 1.74 Å
O ×8 at 0.8316 0.7566 0.0032; neighbours 1 P at 1.53 Å, 1 Al at 1.84 Å
Volume 304.8 Å³ per formula unit, formation energy -1311 kcal/mol

---

### SnN2Cl6
Space group P1 (No. 1), 9 atoms in the conventional cell
Cell: a = 7.004 Å, b = 7.054 Å, c = 7.097 Å, α = 60.29 °, β = 60.83 °, γ = 74.16 °
Sn ×1 at 0.0159 0.0168 0.1205; neighbours 4 Cl at 2.28–2.30 Å, 1 N at 2.92 Å
N ×1 at 0.3342 0.3328 0.9293; neighbours 2 Cl at 1.68 Å, 1 Sn at 2.92 Å
N ×1 at 0.7603 0.7668 0.7820
Cl ×1 at 0.6057 0.2749 0.8252; neighbours 1 N at 1.68 Å
Cl ×1 at 0.1533 0.1457 0.7131; neighbours 1 Sn at 2.30 Å
Cl ×1 at 0.2803 0.6039 0.8366; neighbours 1 N at 1.68 Å
Cl ×1 at 0.2679 0.8179 0.2686; neighbours 1 Sn at 2.28 Å
Cl ×1 at 0.7682 0.7674 0.2705; neighbours 1 Sn at 2.29 Å
Cl ×1 at 0.8142 0.2738 0.2543; neighbours 1 Sn at 2.28 Å
Volume 265.7 Å³ per formula unit, formation energy 37 kcal/mol

---

### Ca9MnP7O28
Space group Cc (No. 9), 180 atoms in the conventional cell
Cell: a = 17.790 Å, b = 10.314 Å, c = 13.705 Å, β = 115.97 °
Ca ×4 at 0.3909 0.9534 0.1997; neighbours 8 O at 2.32–2.64 Å
Ca ×4 at 0.6201 0.4746 0.8019; neighbours 8 O at 2.31–2.69 Å
Ca ×4 at 0.4881 0.5393 0.5238; neighbours 9 O at 2.38–2.84 Å
Ca ×4 at 0.4985 0.0463 0.0238; neighbours 9 O at 2.36–2.87 Å
Ca ×4 at 0.3290 0.7398 0.8026; neighbours 8 O at 2.32–2.63 Å
Ca ×4 at 0.2857 0.2387 0.0209; neighbours 9 O at 2.39–2.90 Å
Ca ×4 at 0.6792 0.7499 0.7026; neighbours 8 O at 2.29–2.79 Å
Ca ×4 at 0.6050 0.9600 0.3071; neighbours 8 O at 2.31–2.55 Å
Ca ×4 at 0.8830 0.9623 0.7041; neighbours 8 O at 2.32–2.79 Å
Mn ×4 at 0.7491 0.2514 0.9977; neighbours 6 O at 1.94–2.17 Å
P ×4 at 0.2014 0.9810 0.5884; neighbours 4 O at 1.51–1.60 Å
P ×4 at 0.8139 0.5014 0.9017; neighbours 4 O at 1.52–1.55 Å
P ×4 at 0.5488 0.7310 0.4081; neighbours 4 O at 1.51–1.57 Å
P ×4 at 0.9544 0.2326 0.0906; neighbours 4 O at 1.51–1.60 Å
P ×4 at 0.4797 0.2500 0.1892; neighbours 4 O at 1.54 Å
P ×4 at 0.7954 0.9876 0.9096; neighbours 4 O at 1.51–1.57 Å
P ×4 at 0.1843 0.4912 0.0952; neighbours 4 O at 1.52–1.57 Å
O ×4 at 0.2583 0.8787 0.8769; neighbours 1 P at 1.55 Å, 1 Mn at 2.17 Å, 2 Ca at 2.41–2.42 Å
O ×4 at 0.2579 0.8835 0.3441; neighbours 1 P at 1.53 Å, 3 Ca at 2.29–2.69 Å
O ×4 at 0.2763 0.8960 0.6598; neighbours 1 P at 1.54 Å, 3 Ca at 2.39–2.43 Å
O ×4 at 0.2412 0.8778 0.0977; neighbours 1 P at 1.60 Å, 1 Mn at 1.94 Å, 2 Ca at 2.53 Å
O ×4 at 0.1680 0.9318 0.4732; neighbours 1 P at 1.51 Å, 2 Ca at 2.33–2.59 Å
O ×4 at 0.3550 0.9730 0.5233; neighbours 1 P at 1.52 Å, 3 Ca at 2.34–2.56 Å
O ×4 at 0.3824 0.9760 0.8649; neighbours 1 P at 1.53 Å, 3 Ca at 2.36–2.62 Å
O ×4 at 0.1366 0.9950 0.6322; neighbours 1 P at 1.52 Å, 3 Ca at 2.44–2.79 Å
O ×4 at 0.9974 0.1146 0.1623; neighbours 1 P at 1.54 Å, 3 Ca at 2.37–2.47 Å
O ×4 at 0.0090 0.0979 0.3693; neighbours 1 P at 1.53 Å, 3 Ca at 2.38–2.63 Å
O ×4 at 0.4982 0.1084 0.2274; neighbours 1 P at 1.54 Å, 3 Ca at 2.31–2.87 Å
O ×4 at 0.5002 0.1407 0.6356; neighbours 1 P at 1.52 Å, 3 Ca at 2.46–2.64 Å
O ×4 at 0.9935 0.6577 0.8431; neighbours 1 P at 1.52 Å, 3 Ca at 2.32–2.70 Å
O ×4 at 0.5611 0.6713 0.7265; neighbours 1 P at 1.54 Å, 3 Ca at 2.31–2.84 Å
O ×4 at 0.4196 0.6870 0.7286; neighbours 1 P at 1.54 Å, 3 Ca at 2.32–2.90 Å
O ×4 at 0.4384 0.7023 0.9755; neighbours 1 P at 1.51 Å, 2 Ca at 2.35–2.63 Å
O ×4 at 0.1310 0.2369 0.3923; neighbours 1 P at 1.57 Å, 1 Mn at 1.96 Å, 2 Ca at 2.47–2.53 Å
O ×4 at 0.8679 0.2450 0.0990; neighbours 1 P at 1.60 Å, 1 Mn at 1.96 Å, 2 Ca at 2.49–2.53 Å
O ×4 at 0.5707 0.7470 0.5274; neighbours 1 P at 1.51 Å, 3 Ca at 2.33–2.59 Å
O ×4 at 0.4371 0.2498 0.0644; neighbours 1 P at 1.54 Å, 3 Ca at 2.49–2.54 Å
O ×4 at 0.7273 0.8836 0.8694; neighbours 1 P at 1.53 Å, 3 Ca at 2.39–2.54 Å
O ×4 at 0.2436 0.3756 0.1357; neighbours 1 P at 1.53 Å, 3 Ca at 2.43–2.79 Å
O ×4 at 0.7402 0.8856 0.6101; neighbours 1 P at 1.57 Å, 1 Mn at 2.15 Å, 2 Ca at 2.42–2.44 Å
O ×4 at 0.7512 0.8770 0.3933; neighbours 1 P at 1.57 Å, 1 Mn at 1.96 Å, 2 Ca at 2.49–2.53 Å
O ×4 at 0.3510 0.4664 0.0292; neighbours 1 P at 1.51 Å, 3 Ca at 2.33–2.60 Å
O ×4 at 0.6188 0.9792 0.9785; neighbours 1 P at 1.52 Å, 2 Ca at 2.34–2.57 Å
O ×4 at 0.8479 0.9900 0.8469; neighbours 1 P at 1.52 Å, 3 Ca at 2.32–2.63 Å
O ×4 at 0.6375 0.9799 0.6648; neighbours 1 P at 1.54 Å, 3 Ca at 2.35–2.47 Å
Volume 565.2 Å³ per formula unit, formation energy -3282 kcal/mol

---

### Tb2Fe14C
Space group P4_2/mnm (No. 136), 68 atoms in the conventional cell
Cell: a = 8.717 Å, c = 11.779 Å
Tb ×4 at 0.7405 0.2595 0.5000; neighbours 16 Fe at 2.97–3.22 Å, 2 Tb at 3.66 Å
Tb ×4 at 0.1442 0.1442 0.5000; neighbours 1 C at 2.79 Å, 16 Fe at 3.01–3.35 Å, 3 Tb at 3.55–3.66 Å
Fe ×4 at 0.5000 0.0000 0.5000; neighbours 8 Fe at 2.43–2.50 Å, 4 Tb at 3.08–3.35 Å
Fe ×4 at 0.0000 0.0000 0.1077; neighbours 2 C at 2.04 Å, 9 Fe at 2.46–2.78 Å, 2 Tb at 3.22 Å
Fe ×8 at 0.6836 0.3164 0.2549; neighbours 12 Fe at 2.61–2.78 Å, 2 Tb at 2.97–3.04 Å
Fe ×8 at 0.9030 0.0970 0.2966; neighbours 9 Fe at 2.36–2.75 Å, 3 Tb at 3.12–3.21 Å
Fe ×16 at 0.6420 0.0351 0.3248; neighbours 10 Fe at 2.36–2.61 Å, 2 Tb at 2.97–3.19 Å
Fe ×16 at 0.4358 0.2260 0.3781; neighbours 1 C at 1.99 Å, 10 Fe at 2.46–2.87 Å, 2 Tb at 3.01–3.03 Å
C ×4 at 0.3706 0.3706 0.5000; neighbours 6 Fe at 1.99–2.04 Å, 1 Tb at 2.79 Å
Volume 223.8 Å³ per formula unit, formation energy -15 kcal/mol
Same arrangement of atoms: Tm2Fe14C, Lu2Fe14C, Ho2Fe14C, Dy2Fe14C

---

### NpPt2Si2
Space group P4/nmm (No. 129), 10 atoms in the conventional cell, origin choice 2
Cell: a = 4.172 Å, c = 9.804 Å
Np ×2 at 0.7500 0.7500 0.7460; neighbours 8 Si at 3.17–3.19 Å, 9 Pt at 3.19–3.61 Å, 4 Np at 4.17 Å
Si ×2 at 0.7500 0.7500 0.1352; neighbours 5 Pt at 2.38–2.47 Å, 4 Np at 3.17 Å
Si ×2 at 0.7500 0.2500 0.5000; neighbours 4 Pt at 2.40 Å, 4 Np at 3.19 Å
Pt ×2 at 0.7500 0.7500 0.3781; neighbours 5 Si at 2.38–2.40 Å, 5 Np at 3.19–3.61 Å
Pt ×2 at 0.7500 0.2500 0.0000; neighbours 4 Si at 2.47 Å, 4 Pt at 2.95 Å, 4 Np at 3.25 Å
Volume 85.3 Å³ per formula unit, formation energy -105 kcal/mol
Same arrangement of atoms: PuIr2Si2, YIr2Si2, UAu2Al2, HoPt2Si2

---

### TbPd2P2
Space group I4/mmm (No. 139), 10 atoms in the conventional cell
Cell: a = 4.064 Å, c = 9.773 Å
Tb ×2 at 0.5000 0.5000 0.5000; neighbours 8 P at 3.07 Å, 8 Pd at 3.18 Å, 4 Tb at 4.06 Å
P ×4 at 0.0000 0.0000 0.3887; neighbours 1 P at 2.18 Å, 4 Pd at 2.44 Å, 4 Tb at 3.07 Å
Pd ×4 at 0.0000 0.5000 0.2500; neighbours 4 P at 2.44 Å, 4 Pd at 2.87 Å, 4 Tb at 3.18 Å
Volume 80.7 Å³ per formula unit, formation energy -118 kcal/mol
Same arrangement of atoms: PrAg2Si2, CaZn2Ge2, YbZn2Si2, CaIr2Ge2